Crystal structures (calculated, machine-learned potential, ±0.03 eV/atom)

### Rb3HoCl6
Space group C2/c (No. 15), 80 atoms in the conventional cell
Cell: a = 25.437 Å, b = 7.836 Å, c = 12.613 Å, β = 99.45 °
Rb ×8 at 0.9479 0.2420 0.5630; neighbours 10 Cl at 3.36–4.18 Å
Rb ×8 at 0.8460 0.3173 0.8543; neighbours 8 Cl at 3.15–3.59 Å
Rb ×8 at 0.6621 0.3152 0.8028; neighbours 8 Cl at 3.21–3.66 Å
Ho ×4 at 0.0000 0.7945 0.7500; neighbours 6 Cl at 2.59–2.64 Å
Ho ×4 at 0.7500 0.2500 0.5000; neighbours 6 Cl at 2.61–2.64 Å
Cl ×8 at 0.8299 0.4512 0.5786; neighbours 1 Ho at 2.63 Å, 4 Rb at 3.21–3.59 Å
Cl ×8 at 0.5610 0.0684 0.6781; neighbours 1 Ho at 2.61 Å, 5 Rb at 3.15–4.18 Å
Cl ×8 at 0.6765 0.4654 0.5344; neighbours 1 Ho at 2.61 Å, 4 Rb at 3.19–3.66 Å
Cl ×8 at 0.5614 0.4549 0.2030; neighbours 1 Ho at 2.64 Å, 5 Rb at 3.22–4.01 Å
Cl ×8 at 0.5570 0.2877 0.9401; neighbours 1 Ho at 2.59 Å, 4 Rb at 3.37–3.56 Å
Cl ×8 at 0.7498 0.1125 0.6907; neighbours 1 Ho at 2.64 Å, 4 Rb at 3.22–3.34 Å
Volume 310.0 Å³ per formula unit, formation energy -2.482 eV/atom

### ICl3
Space group P-1 (No. 2), 8 atoms in the conventional cell
Cell: a = 5.366 Å, b = 5.606 Å, c = 8.259 Å, α = 72.00 °, β = 77.83 °, γ = 80.59 °
I ×2 at 0.8188 0.9985 0.8139; neighbours 4 Cl at 2.35–2.75 Å
Cl ×2 at 0.4596 0.2740 0.2059; neighbours 1 I at 2.37 Å
Cl ×2 at 0.8664 0.7024 0.1430; neighbours 2 I at 2.71–2.75 Å
Cl ×2 at 0.2146 0.7275 0.4626; neighbours 1 I at 2.35 Å
Volume 114.8 Å³ per formula unit, formation energy -0.245 eV/atom

### ICl
Space group P2_1/c (No. 14), 16 atoms in the conventional cell
Cell: a = 8.799 Å, b = 8.208 Å, c = 7.323 Å, β = 91.55 °
I ×4 at 0.6862 0.4749 0.3820; neighbours 2 Cl at 2.37–2.83 Å, 1 I at 2.96 Å
I ×4 at 0.9869 0.1158 0.7405; neighbours 1 Cl at 2.48 Å, 1 I at 2.96 Å
Cl ×4 at 0.3929 0.7001 0.0991; neighbours 1 I at 2.37 Å
Cl ×4 at 0.7599 0.6891 0.8750; neighbours 2 I at 2.48–2.83 Å
Volume 66.1 Å³ per formula unit, formation energy -0.187 eV/atom

### KLiICl
Space group P4/mmm (No. 123), 4 atoms in the conventional cell
Cell: a = 4.232 Å, c = 6.695 Å
K ×1 at 0.5000 0.5000 0.5000; neighbours 4 Cl at 2.99 Å, 2 I at 3.35 Å
Li ×1 at 0.0000 0.0000 0.0000; neighbours 4 I at 2.99 Å
I ×1 at 0.5000 0.5000 0.0000; neighbours 4 Li at 2.99 Å, 2 K at 3.35 Å
Cl ×1 at 0.0000 0.0000 0.5000; neighbours 4 K at 2.99 Å
Volume 119.9 Å³ per formula unit, formation energy -1.753 eV/atom
Same arrangement of atoms: CsLiICl